## Crystal structures (computed, machine-learned potential, ±0.05 eV per atom)

### CeH2C2NSO9
Space group P2_1/c (No. 14), 64 atoms in the conventional cell
Cell: a = 6.904 Å, b = 7.745 Å, c = 15.345 Å, β = 115.38 °
Ce ×4 at 0.1649 0.2694 0.9143; neighbours 9 O at 2.34–2.48 Å
H ×4 at 0.4500 0.0492 0.0851; neighbours 1 O at 0.98 Å
H ×4 at 0.2225 0.0437 0.0841; neighbours 1 O at 0.98 Å
C ×4 at 0.8521 0.4422 0.7156; neighbours 2 O at 1.24–1.26 Å, 1 C at 1.52 Å
C ×4 at 0.0692 0.4394 0.7120; neighbours 2 O at 1.24–1.26 Å, 1 C at 1.52 Å
S ×4 at 0.2551 0.6263 0.0039; neighbours 4 O at 1.46–1.48 Å
N ×4 at 0.4950 0.1440 0.7347
O ×4 at 0.2875 0.4531 0.0490; neighbours 1 S at 1.48 Å, 1 Ce at 2.35 Å
O ×4 at 0.1073 0.7292 0.0280; neighbours 1 S at 1.46 Å, 1 Ce at 2.40 Å
O ×4 at 0.1626 0.5878 0.8992; neighbours 1 S at 1.48 Å, 1 Ce at 2.48 Å
O ×4 at 0.4593 0.7181 0.0345; neighbours 1 S at 1.46 Å, 1 Ce at 2.37 Å
O ×4 at 0.8398 0.3620 0.7831; neighbours 1 C at 1.24 Å, 1 Ce at 2.39 Å
O ×4 at 0.7084 0.5259 0.6488; neighbours 1 C at 1.26 Å, 1 Ce at 2.45 Å
O ×4 at 0.2121 0.3521 0.7747; neighbours 1 C at 1.24 Å, 1 Ce at 2.39 Å
O ×4 at 0.0799 0.5262 0.6449; neighbours 1 C at 1.26 Å, 1 Ce at 2.43 Å
O ×4 at 0.3014 0.0867 0.0484; neighbours 2 H at 0.98 Å, 1 Ce at 2.34 Å
Volume 185.3 Å³ per formula unit, formation energy -21.74 eV per formula unit

### Na2CeH2C5O11
Space group P2_1/c (No. 14), 84 atoms in the conventional cell
Cell: a = 7.796 Å, b = 11.596 Å, c = 12.879 Å, β = 115.44 °
Na ×4 at 0.7870 0.7942 0.4279; neighbours 6 O at 2.27–2.68 Å
Na ×4 at 0.2172 0.1910 0.8327; neighbours 6 O at 2.28–2.56 Å
Ce ×4 at 0.2985 0.8150 0.1752; neighbours 10 O at 2.50–2.67 Å
H ×4 at 0.8085 0.9296 0.6441; neighbours 1 O at 0.97 Å
H ×4 at 0.9993 0.9044 0.6409; neighbours 1 O at 0.97 Å
C ×4 at 0.0831 0.0275 0.9907; neighbours 2 O at 1.24–1.26 Å, 1 C at 1.55 Å
C ×4 at 0.4144 0.0784 0.2624; neighbours 2 O at 1.25 Å, 1 C at 1.55 Å
C ×4 at 0.6079 0.0314 0.2736; neighbours 2 O at 1.25 Å, 1 C at 1.55 Å
C ×4 at 0.3921 0.7548 0.4498; neighbours 2 O at 1.25 Å, 1 C at 1.53 Å
C ×4 at 0.1776 0.7778 0.3990; neighbours 2 O at 1.25 Å, 1 C at 1.53 Å
O ×4 at 0.2408 0.9797 0.0368; neighbours 1 C at 1.24 Å, 1 Ce at 2.52 Å
O ×4 at 0.0449 0.1179 0.9303; neighbours 1 C at 1.26 Å, 2 Na at 2.36–2.68 Å, 1 Ce at 2.55 Å
O ×4 at 0.2999 0.0051 0.2678; neighbours 1 C at 1.26 Å, 1 Ce at 2.50 Å
O ×4 at 0.3892 0.1847 0.2515; neighbours 1 C at 1.25 Å, 2 Na at 2.47 Å, 1 Ce at 2.67 Å
O ×4 at 0.6168 0.9252 0.2570; neighbours 1 C at 1.26 Å, 2 Na at 2.47–2.53 Å, 1 Ce at 2.58 Å
O ×4 at 0.7406 0.1025 0.3007; neighbours 1 C at 1.25 Å, 1 Ce at 2.52 Å
O ×4 at 0.4741 0.7796 0.3880; neighbours 1 C at 1.25 Å, 1 Na at 2.27 Å, 1 Ce at 2.52 Å
O ×4 at 0.4685 0.7148 0.5492; neighbours 1 C at 1.25 Å, 1 Na at 2.28 Å, 1 Ce at 2.52 Å
O ×4 at 0.0968 0.7978 0.2934; neighbours 1 C at 1.25 Å, 1 Na at 2.29 Å, 1 Ce at 2.62 Å
O ×4 at 0.1035 0.7751 0.4682; neighbours 1 C at 1.25 Å, 1 Na at 2.30 Å, 1 Ce at 2.65 Å
O ×4 at 0.8654 0.8844 0.6034; neighbours 2 H at 0.97 Å, 2 Na at 2.32–2.56 Å
Volume 262.9 Å³ per formula unit, formation energy -37.44 eV per formula unit

## Crystal structure (±0.05 eV/atom)

CeH3C3O6
Space group R3m (No. 160), 39 atoms in the conventional cell
Cell: a = 10.626 Å, c = 4.079 Å
Ce ×3; neighbours 9 O at 2.48–2.58 Å
H ×9; neighbours 1 C at 1.09 Å
C ×9; neighbours 1 H at 1.09 Å, 2 O at 1.25–1.27 Å
O ×9; neighbours 1 C at 1.25 Å, 1 Ce at 2.48 Å
O ×9; neighbours 1 C at 1.27 Å, 2 Ce at 2.56–2.58 Å
Volume 133.0 Å³ per formula unit, formation energy -1.617 eV/atom
Same arrangement of atoms: LaH3C3O6, YH3C3O6, NdH3C3O6, SmH3C3O6